Crystal structure (computed, ±0.7 kcal/mol per atom)

### BaAl2Se4
Space group Cccm (No. 66), 28 atoms in the conventional cell
Cell: a = 6.175 Å, b = 11.268 Å, c = 11.314 Å
Ba ×4 at 0.5000 0.0000 0.2500; neighbours 8 Se at 3.34–3.36 Å
Al ×8 at 0.5008 0.2575 0.0000; neighbours 4 Se at 2.37–2.41 Å
Se ×8 at 0.7500 0.2500 0.1615; neighbours 2 Al at 2.39 Å, 2 Ba at 3.36 Å
Se ×8 at 0.7608 0.4115 0.5000; neighbours 2 Al at 2.37–2.41 Å, 2 Ba at 3.34 Å
Volume 196.8 Å³ per formula unit, formation energy -252 kcal/mol